## Relaxed crystal structures (calculated, from a machine-learned potential, ±5 kJ/mol per atom)

### Pr2Cu3Ge3
Space group Amm2 (No. 38), 16 atoms in the conventional cell
Cell: a = 4.146 Å, b = 4.080 Å, c = 17.622 Å
Pr ×2 at 0.0000 0.0000 0.1559; neighbours 8 Cu at 3.11–3.40 Å, 6 Ge at 3.14–3.21 Å, 6 Pr at 4.08–4.19 Å
Pr ×2 at 0.5000 0.0000 0.3626; neighbours 8 Ge at 3.10–3.40 Å, 7 Cu at 3.18–3.95 Å, 6 Pr at 4.08–4.19 Å
Cu ×2 at 0.0000 0.5000 0.2893; neighbours 3 Ge at 2.37 Å, 6 Pr at 3.11–3.18 Å
Cu ×2 at 0.5000 0.0000 0.0031; neighbours 6 Ge at 2.50–2.92 Å, 2 Cu at 2.52 Å, 4 Pr at 3.21–3.40 Å
Cu ×2 at 0.5000 0.5000 0.0868; neighbours 3 Ge at 2.41 Å, 2 Cu at 2.52 Å, 5 Pr at 3.15–3.95 Å
Ge ×2 at 0.0000 0.5000 0.4237; neighbours 3 Cu at 2.37–2.50 Å, 2 Ge at 2.60 Å, 4 Pr at 3.10 Å
Ge ×2 at 0.0000 0.5000 0.0152; neighbours 6 Cu at 2.43–2.92 Å, 2 Ge at 2.60 Å, 4 Pr at 3.21–3.40 Å
Ge ×2 at 0.5000 0.5000 0.2238; neighbours 3 Cu at 2.37–2.41 Å, 6 Pr at 3.14–3.19 Å
Volume 149.0 Å³ per formula unit, formation energy -441 kJ/mol

### PrCuGe2
Space group Cmcm (No. 63), 16 atoms in the conventional cell
Cell: a = 4.242 Å, b = 17.214 Å, c = 4.157 Å
Pr ×4 at 0.0000 0.6042 0.7500; neighbours 10 Ge at 3.17–3.30 Å, 5 Cu at 3.21–3.79 Å, 6 Pr at 4.15–4.24 Å
Cu ×4 at 0.0000 0.8245 0.7500; neighbours 5 Ge at 2.35–2.47 Å, 5 Pr at 3.21–3.79 Å
Ge ×4 at 0.5000 0.7513 0.7500; neighbours 4 Cu at 2.45 Å, 4 Pr at 3.24–3.30 Å
Ge ×4 at 0.0000 0.9607 0.7500; neighbours 1 Cu at 2.35 Å, 2 Ge at 2.48 Å, 6 Pr at 3.17–3.26 Å
Volume 75.9 Å³ per formula unit, formation energy -265 kJ/mol

### CuPr3GeSe7
Space group P6_3 (No. 173), 24 atoms in the conventional cell
Cell: a = 10.528 Å, c = 6.034 Å
Pr ×6 at 0.3557 0.2266 0.2470; neighbours 8 Se at 2.94–3.23 Å
Cu ×2 at 0.0000 0.0000 0.7200; neighbours 3 Se at 2.38 Å
Ge ×2 at 0.3333 0.6667 0.3319; neighbours 4 Se at 2.31–2.36 Å
Se ×6 at 0.9064 0.7427 0.7327; neighbours 1 Cu at 2.38 Å, 4 Pr at 2.94–3.23 Å
Se ×6 at 0.0986 0.5805 0.4880; neighbours 1 Ge at 2.36 Å, 3 Pr at 2.99–3.15 Å
Se ×2 at 0.6667 0.3333 0.4488; neighbours 1 Ge at 2.31 Å, 3 Pr at 3.13 Å
Volume 289.6 Å³ per formula unit, formation energy -1821 kJ/mol

### Rb4Cu8Ge3S12
Space group I-4c2 (No. 120), 108 atoms in the conventional cell
Cell: a = 12.203 Å, c = 18.283 Å
Rb ×8 at 0.8185 0.6815 0.0000; neighbours 4 S at 3.11–3.20 Å
Rb ×8 at 0.5000 0.0000 0.1527; neighbours 4 S at 3.28–3.34 Å
Cu ×16 at 0.3174 0.4971 0.1618; neighbours 3 S at 2.24 Å
Cu ×16 at 0.1765 0.9941 0.8444; neighbours 3 S at 2.25–2.26 Å
Ge ×8 at 0.2502 0.2502 0.2500; neighbours 4 S at 2.21 Å
Ge ×4 at 0.0000 0.0000 0.0000; neighbours 4 S at 2.22 Å
S ×16 at 0.3217 0.3146 0.1476; neighbours 1 Ge at 2.21 Å, 2 Cu at 2.24 Å, 1 Rb at 3.20 Å
S ×16 at 0.8877 0.9026 0.0704; neighbours 1 Ge at 2.22 Å, 2 Cu at 2.24 Å, 1 Rb at 3.11 Å
S ×16 at 0.4288 0.7827 0.2472; neighbours 1 Ge at 2.22 Å, 2 Cu at 2.25 Å, 2 Rb at 3.28–3.34 Å
Volume 680.6 Å³ per formula unit, formation energy -1746 kJ/mol

### Rh2CuGe
Space group Fm-3m (No. 225), 16 atoms in the conventional cell
Cell: a = 5.910 Å
Cu ×4 at 0.0000 0.5000 0.0000; neighbours 8 Rh at 2.56 Å, 6 Ge at 2.95 Å
Ge ×4 at 0.0000 0.0000 0.0000; neighbours 8 Rh at 2.56 Å, 6 Cu at 2.95 Å
Rh ×8 at 0.7500 0.7500 0.2500; neighbours 4 Ge at 2.56 Å, 4 Cu at 2.56 Å, 6 Rh at 2.95 Å
Volume 51.6 Å³ per formula unit, formation energy -167 kJ/mol

### Cu4GeS4
Space group P2_1/c (No. 14), 72 atoms in the conventional cell
Cell: a = 9.723 Å, b = 13.130 Å, c = 9.945 Å, β = 100.71 °
Cu ×4 at 0.1547 0.3625 0.9184; neighbours 3 S at 2.25–2.41 Å
Cu ×4 at 0.2236 0.5873 0.4887; neighbours 4 S at 2.27–2.85 Å
Cu ×4 at 0.0735 0.3397 0.5707; neighbours 4 S at 2.28–2.36 Å
Cu ×4 at 0.3805 0.4529 0.0224; neighbours 3 S at 2.25–2.32 Å
Cu ×4 at 0.4179 0.8116 0.4890; neighbours 3 S at 2.25–2.27 Å
Cu ×4 at 0.6904 0.6517 0.6836; neighbours 4 S at 2.26–2.39 Å
Cu ×4 at 0.6621 0.1821 0.7806; neighbours 3 S at 2.22–2.40 Å
Cu ×4 at 0.8200 0.3474 0.8236; neighbours 4 S at 2.25–2.38 Å
Ge ×4 at 0.5603 0.5879 0.3150; neighbours 4 S at 2.20–2.26 Å
Ge ×4 at 0.9506 0.0901 0.6952; neighbours 4 S at 2.22–2.25 Å
S ×4 at 0.6296 0.1683 0.1392; neighbours 1 Ge at 2.25 Å, 4 Cu at 2.27–2.40 Å
S ×4 at 0.2305 0.5862 0.9824; neighbours 1 Ge at 2.25 Å, 3 Cu at 2.25 Å
S ×4 at 0.8716 0.8272 0.3661; neighbours 1 Ge at 2.22 Å, 3 Cu at 2.25–2.32 Å
S ×4 at 0.9973 0.4299 0.7431; neighbours 1 Ge at 2.22 Å, 4 Cu at 2.27–2.85 Å
S ×4 at 0.1025 0.8228 0.1261; neighbours 1 Ge at 2.25 Å, 4 Cu at 2.29–2.38 Å
S ×4 at 0.4909 0.0675 0.7401; neighbours 3 Cu at 2.22–2.32 Å, 1 Ge at 2.23 Å
S ×4 at 0.3791 0.1751 0.3611; neighbours 4 Cu at 2.25–2.41 Å, 1 Ge at 2.26 Å
S ×4 at 0.2630 0.0826 0.0106; neighbours 1 Ge at 2.20 Å, 3 Cu at 2.26–2.28 Å
Volume 155.9 Å³ per formula unit, formation energy -342 kJ/mol

### Cu2GeS4
Space group I-42m (No. 121), 14 atoms in the conventional cell
Cell: a = 5.029 Å, c = 10.363 Å
Cu ×4 at 0.5000 0.0000 0.7500; neighbours 4 S at 2.26 Å
Ge ×2 at 0.5000 0.5000 0.0000; neighbours 4 S at 2.23 Å
S ×8 at 0.2629 0.7371 0.6164; neighbours 1 Ge at 2.23 Å, 2 Cu at 2.26 Å
Volume 131.0 Å³ per formula unit, formation energy -165 kJ/mol

### Cu2GeS3
Space group Imm2 (No. 44), 12 atoms in the conventional cell
Cell: a = 3.690 Å, b = 11.094 Å, c = 5.343 Å
Cu ×4 at 0.5000 0.6655 0.2413; neighbours 4 S at 2.28–2.32 Å
Ge ×2 at 0.5000 0.0000 0.2725; neighbours 4 S at 2.18–2.33 Å
S ×4 at 0.5000 0.8338 0.4899; neighbours 1 Ge at 2.18 Å, 3 Cu at 2.28 Å
S ×2 at 0.5000 0.5000 0.5058; neighbours 2 Cu at 2.32 Å, 2 Ge at 2.33 Å
Volume 109.4 Å³ per formula unit, formation energy -264 kJ/mol